Relaxed crystal structures (calculated, from a machine-learned potential, ±0.03 eV/atom)

### TiNb2O7
Space group P1 (No. 1), 60 atoms in the conventional cell
Cell: a = 7.604 Å, b = 10.324 Å, c = 11.237 Å, α = 66.62 °, β = 80.25 °, γ = 79.42 °
Ti ×1 at 0.4134 0.3707 0.0025; neighbours 6 O at 1.80–2.11 Å
Ti ×1 at 0.5420 0.4747 0.3661; neighbours 6 O at 1.78–2.22 Å
Ti ×1 at 0.6480 0.7736 0.6386; neighbours 6 O at 1.72–2.29 Å
Ti ×1 at 0.1469 0.7937 0.6211; neighbours 6 O at 1.74–2.26 Å
Ti ×1 at 0.8521 0.2187 0.3762; neighbours 6 O at 1.80–2.14 Å
Ti ×1 at 0.0540 0.1521 0.6265; neighbours 6 O at 1.77–2.29 Å
Nb ×1 at 0.9426 0.8569 0.3675; neighbours 6 O at 1.77–2.35 Å
Nb ×1 at 0.4498 0.8400 0.3711; neighbours 6 O at 1.78–2.30 Å
Nb ×1 at 0.9074 0.3596 0.0177; neighbours 6 O at 1.81–2.22 Å
Nb ×1 at 0.0388 0.4821 0.3598; neighbours 6 O at 1.78–2.30 Å
Nb ×1 at 0.9809 0.0011 0.9863; neighbours 6 O at 1.78–2.16 Å
Nb ×1 at 0.4755 0.0130 0.9979; neighbours 6 O at 1.78–2.08 Å
Nb ×1 at 0.3539 0.2185 0.3665; neighbours 6 O at 1.79–2.22 Å
Nb ×1 at 0.9626 0.5205 0.6395; neighbours 6 O at 1.78–2.31 Å
Nb ×1 at 0.4596 0.5198 0.6376; neighbours 6 O at 1.80–2.27 Å
Nb ×1 at 0.5920 0.6331 0.0036; neighbours 6 O at 1.79–2.22 Å
Nb ×1 at 0.1009 0.6340 0.9797; neighbours 6 O at 1.84–2.15 Å
Nb ×1 at 0.5569 0.1420 0.6289; neighbours 6 O at 1.82–2.29 Å
O ×1 at 0.9733 0.9060 0.1960; neighbours 2 Nb at 1.77–2.16 Å
O ×1 at 0.4729 0.8998 0.1977; neighbours 2 Nb at 1.78–2.08 Å
O ×1 at 0.8562 0.5853 0.9973; neighbours 3 Nb at 1.97–2.22 Å
O ×1 at 0.3587 0.5804 0.9970; neighbours 2 Nb at 1.96 Å, 1 Ti at 2.11 Å
O ×1 at 0.5650 0.5544 0.1925; neighbours 1 Ti at 1.78 Å, 1 Nb at 1.94 Å
O ×1 at 0.0638 0.5606 0.1863; neighbours 2 Nb at 1.78–2.12 Å
O ×1 at 0.6867 0.8363 0.4168; neighbours 2 Nb at 1.94 Å, 1 Ti at 2.29 Å
O ×1 at 0.1869 0.8365 0.4209; neighbours 2 Nb at 1.99 Å, 1 Ti at 2.09 Å
O ×1 at 0.9461 0.1826 0.0151; neighbours 2 Nb at 1.81–1.99 Å
O ×1 at 0.4604 0.1880 0.0167; neighbours 1 Ti at 1.80 Å, 1 Nb at 1.88 Å
O ×1 at 0.6048 0.9642 0.6177; neighbours 1 Nb at 1.86 Å, 1 Ti at 1.86 Å
O ×1 at 0.1055 0.9676 0.6138; neighbours 2 Ti at 1.74–1.93 Å
O ×1 at 0.9881 0.6364 0.4155; neighbours 3 Nb at 1.89–2.31 Å
O ×1 at 0.4888 0.6309 0.4168; neighbours 1 Ti at 1.87 Å, 2 Nb at 1.99–2.27 Å
O ×1 at 0.8759 0.3041 0.1999; neighbours 1 Ti at 1.81 Å, 1 Nb at 1.88 Å
O ×1 at 0.3760 0.3045 0.1926; neighbours 1 Nb at 1.79 Å, 1 Ti at 1.95 Å
O ×1 at 0.7471 0.9873 0.0045; neighbours 2 Nb at 1.78–2.04 Å
O ×1 at 0.2421 0.0048 0.0050; neighbours 2 Nb at 1.78–2.04 Å
O ×1 at 0.9141 0.7511 0.5964; neighbours 2 Ti at 1.99 Å, 2 Nb at 2.21–2.35 Å
O ×1 at 0.4142 0.7499 0.5958; neighbours 2 Ti at 2.00 Å, 2 Nb at 2.20–2.30 Å
O ×1 at 0.7978 0.4288 0.3788; neighbours 2 Ti at 1.93–2.14 Å, 1 Nb at 1.96 Å
O ×1 at 0.2999 0.4288 0.3774; neighbours 1 Ti at 1.96 Å, 2 Nb at 1.98–2.18 Å
O ×1 at 0.7016 0.5747 0.6210; neighbours 2 Nb at 1.98 Å, 1 Ti at 2.10 Å
O ×1 at 0.2033 0.5720 0.6197; neighbours 2 Nb at 1.95 Å, 1 Ti at 2.26 Å
O ×1 at 0.5874 0.2482 0.4061; neighbours 2 Ti at 1.97–2.17 Å, 2 Nb at 2.01–2.29 Å
O ×1 at 0.0861 0.2511 0.4037; neighbours 2 Ti at 1.97–2.29 Å, 2 Nb at 2.00–2.21 Å
O ×1 at 0.6262 0.6952 0.8062; neighbours 1 Ti at 1.72 Å, 1 Nb at 2.03 Å
O ×1 at 0.1273 0.6966 0.8010; neighbours 1 Nb at 1.84 Å, 1 Ti at 1.86 Å
O ×1 at 0.5139 0.3676 0.5820; neighbours 2 Nb at 1.87–2.15 Å, 1 Ti at 2.22 Å
O ×1 at 0.0123 0.3677 0.5833; neighbours 2 Nb at 1.88–2.30 Å, 1 Ti at 2.06 Å
O ×1 at 0.8948 0.0381 0.3851; neighbours 1 Ti at 1.80 Å, 1 Nb at 1.92 Å
O ×1 at 0.3966 0.0315 0.3856; neighbours 2 Nb at 1.83–2.01 Å
O ×1 at 0.5425 0.8153 0.9876; neighbours 2 Nb at 1.79–2.06 Å
O ×1 at 0.0642 0.8129 0.9865; neighbours 2 Nb at 1.85–1.93 Å
O ×1 at 0.8151 0.1666 0.5786; neighbours 2 Ti at 1.94–2.10 Å, 1 Nb at 1.98 Å
O ×1 at 0.3124 0.1660 0.5804; neighbours 1 Ti at 1.96 Å, 2 Nb at 1.97–2.22 Å
O ×1 at 0.9383 0.4402 0.8132; neighbours 2 Nb at 1.78–2.10 Å
O ×1 at 0.4376 0.4384 0.8129; neighbours 1 Nb at 1.80 Å, 1 Ti at 1.95 Å
O ×1 at 0.6474 0.4140 0.0041; neighbours 1 Ti at 1.92 Å, 2 Nb at 1.97–2.22 Å
O ×1 at 0.1483 0.4138 0.0031; neighbours 2 Nb at 1.97–2.15 Å, 1 Ti at 1.98 Å
O ×1 at 0.0201 0.0992 0.7982; neighbours 1 Ti at 1.77 Å, 1 Nb at 1.94 Å
O ×1 at 0.5230 0.0988 0.8042; neighbours 2 Nb at 1.82–1.99 Å
Volume 131.9 Å³ per formula unit, formation energy -2.954 eV/atom

### Ti3NbO8
Space group P2/m (No. 10), 12 atoms in the conventional cell
Cell: a = 4.644 Å, b = 2.953 Å, c = 9.296 Å, β = 90.58 °
Ti ×2 at 0.0034 0.5000 0.2417; neighbours 6 O at 1.92–1.98 Å
Ti ×1 at 0.5000 0.0000 0.0000; neighbours 6 O at 1.95–1.99 Å
Nb ×1 at 0.5000 0.0000 0.5000; neighbours 6 O at 1.99–2.03 Å
O ×2 at 0.7156 0.5000 0.3965; neighbours 1 Ti at 1.97 Å, 2 Nb at 2.03 Å
O ×2 at 0.6887 0.5000 0.9026; neighbours 3 Ti at 1.95–1.97 Å
O ×2 at 0.8119 0.0000 0.1488; neighbours 3 Ti at 1.92–1.99 Å
O ×2 at 0.7968 0.0000 0.6564; neighbours 2 Ti at 1.98 Å, 1 Nb at 1.99 Å
Volume 127.5 Å³ per formula unit, formation energy -3.133 eV/atom